Crystal structures (calculated, from a machine-learned potential, ±0.03 eV/atom)

Mg14CuSnO16
Space group P4/mmm (No. 123), 32 atoms in the conventional cell
Cell: a = 8.548 Å, c = 4.229 Å
Mg ×2; neighbours 6 O at 2.00–2.11 Å
Mg ×4; neighbours 6 O at 2.09–2.19 Å
Mg ×4; neighbours 6 O at 2.02–2.26 Å
Mg ×4; neighbours 6 O at 2.06–2.23 Å
Cu ×1; neighbours 6 O at 2.11–2.27 Å
Sn ×1; neighbours 6 O at 2.11–2.19 Å
O ×4; neighbours 5 Mg at 2.00–2.12 Å, 1 Cu at 2.27 Å
O ×4; neighbours 5 Mg at 2.09–2.23 Å, 1 Sn at 2.19 Å
O ×4; neighbours 6 Mg at 2.12–2.15 Å
O ×1; neighbours 4 Mg at 2.09 Å, 2 Cu at 2.11 Å
O ×2; neighbours 6 Mg at 2.02–2.19 Å
O ×1; neighbours 2 Sn at 2.11 Å, 4 Mg at 2.26 Å
Volume 309.0 Å³ per formula unit, formation energy -2.781 eV/atom

MgCu3Sn4O12
Space group Cm (No. 8), 40 atoms in the conventional cell
Cell: a = 10.565 Å, b = 7.730 Å, c = 7.611 Å, β = 132.40 °
Mg ×2; neighbours 6 O at 1.99–2.38 Å
Cu ×2; neighbours 5 O at 1.92–2.36 Å
Cu ×2; neighbours 4 O at 1.95–1.97 Å
Cu ×2; neighbours 4 O at 1.92–2.11 Å
Sn ×4; neighbours 6 O at 2.01–2.12 Å
Sn ×4; neighbours 6 O at 2.01–2.10 Å
O ×4; neighbours 2 Cu at 1.92–1.97 Å, 2 Sn at 2.10–2.12 Å
O ×4; neighbours 1 Cu at 1.95 Å, 1 Mg at 1.99 Å, 2 Sn at 2.07 Å
O ×4; neighbours 1 Cu at 1.94 Å, 2 Sn at 2.09 Å, 1 Mg at 2.38 Å
O ×2; neighbours 2 Sn at 2.07 Å, 2 Cu at 2.10–2.36 Å
O ×2; neighbours 1 Cu at 1.92 Å, 2 Sn at 2.05 Å
O ×4; neighbours 2 Sn at 2.01 Å, 1 Mg at 2.02 Å
O ×2; neighbours 2 Sn at 2.04 Å, 1 Cu at 2.11 Å
O ×2; neighbours 1 Cu at 1.93 Å, 2 Sn at 2.07 Å
Volume 229.5 Å³ per formula unit, formation energy -1.542 eV/atom

Sr2MgCuO4
Space group I-4m2 (No. 119), 16 atoms in the conventional cell
Cell: a = 3.689 Å, c = 16.312 Å
Sr ×4; neighbours 8 O at 2.50–2.92 Å
Mg ×2; neighbours 4 O at 2.12 Å
Cu ×2; neighbours 4 O at 1.84 Å
O ×4; neighbours 2 Cu at 1.84 Å, 4 Sr at 2.50–2.54 Å
O ×4; neighbours 2 Mg at 2.12 Å, 4 Sr at 2.92 Å
Volume 111.0 Å³ per formula unit, formation energy -2.187 eV/atom

SrMgCu2O3
Space group C2/m (No. 12), 14 atoms in the conventional cell
Cell: a = 9.641 Å, b = 4.112 Å, c = 5.568 Å, β = 106.08 °
Sr ×2; neighbours 6 O at 2.51–2.78 Å
Mg ×2; neighbours 4 O at 1.99–2.06 Å
Cu ×4; neighbours 2 O at 1.79–1.88 Å
O ×4; neighbours 1 Cu at 1.79 Å, 1 Mg at 1.99 Å, 2 Sr at 2.51 Å
O ×2; neighbours 2 Cu at 1.88 Å, 2 Mg at 2.06 Å, 2 Sr at 2.78 Å
Volume 106.1 Å³ per formula unit, formation energy -1.779 eV/atom

SrMgCuO2
Space group Amm2 (No. 38), 10 atoms in the conventional cell
Cell: a = 3.067 Å, b = 3.949 Å, c = 11.553 Å
Sr ×2; neighbours 6 O at 2.49–2.67 Å
Mg ×2; neighbours 4 O at 2.08–2.12 Å
Cu ×2; neighbours 2 O at 1.99 Å
O ×2; neighbours 2 Mg at 2.12 Å, 4 Sr at 2.67 Å
O ×2; neighbours 2 Cu at 1.99 Å, 2 Mg at 2.08 Å, 2 Sr at 2.49 Å
Volume 70.0 Å³ per formula unit, formation energy -1.831 eV/atom

SrMg6CuO8
Space group P4/mmm (No. 123), 16 atoms in the conventional cell
Cell: a = 4.452 Å, c = 8.466 Å
Sr ×1; neighbours 6 O at 2.23–2.33 Å
Mg ×1; neighbours 6 O at 2.11–2.23 Å
Mg ×1; neighbours 6 O at 2.12–2.23 Å
Mg ×4; neighbours 6 O at 2.01–2.23 Å
Cu ×1; neighbours 6 O at 1.90–2.23 Å
O ×2; neighbours 1 Cu at 1.90 Å, 4 Mg at 2.23 Å, 1 Sr at 2.33 Å
O ×2; neighbours 6 Mg at 2.11–2.23 Å
O ×2; neighbours 4 Mg at 2.01–2.23 Å, 2 Cu at 2.23 Å
O ×2; neighbours 4 Mg at 2.22 Å, 2 Sr at 2.23 Å
Volume 167.8 Å³ per formula unit, formation energy -2.624 eV/atom

SrMg14CuO16
Space group Pmmm (No. 47), 32 atoms in the conventional cell
Cell: a = 4.337 Å, b = 8.472 Å, c = 8.534 Å
Sr ×1; neighbours 6 O at 2.17–2.33 Å
Mg ×1; neighbours 6 O at 1.94–2.21 Å
Mg ×1; neighbours 6 O at 1.94–2.17 Å
Mg ×2; neighbours 6 O at 2.07–2.17 Å
Mg ×2; neighbours 6 O at 2.03–2.20 Å
Mg ×2; neighbours 6 O at 2.12–2.17 Å
Mg ×2; neighbours 6 O at 2.05–2.22 Å
Mg ×4; neighbours 6 O at 2.05–2.19 Å
Cu ×1; neighbours 6 O at 2.03–2.17 Å
O ×2; neighbours 5 Mg at 2.05–2.17 Å, 1 Cu at 2.15 Å
O ×2; neighbours 5 Mg at 1.94–2.19 Å, 1 Sr at 2.33 Å
O ×4; neighbours 6 Mg at 2.12–2.17 Å
O ×1; neighbours 4 Mg at 2.07–2.12 Å, 2 Cu at 2.17 Å
O ×1; neighbours 6 Mg at 2.05–2.17 Å
O ×1; neighbours 6 Mg at 2.03–2.17 Å
O ×1; neighbours 2 Sr at 2.17 Å, 4 Mg at 2.20–2.22 Å
O ×2; neighbours 1 Cu at 2.03 Å, 5 Mg at 2.09–2.21 Å
O ×2; neighbours 5 Mg at 1.94–2.18 Å, 1 Sr at 2.30 Å
Volume 313.5 Å³ per formula unit, formation energy -2.869 eV/atom

SrMgCu2O3
Space group Pmmm (No. 47), 7 atoms in the conventional cell
Cell: a = 3.129 Å, b = 3.821 Å, c = 7.410 Å
Sr ×1; neighbours 8 O at 2.47–2.82 Å
Mg ×1; neighbours 4 O at 2.08 Å
Cu ×2; neighbours 3 O at 1.92–2.11 Å
O ×2; neighbours 2 Cu at 1.92 Å, 2 Mg at 2.08 Å, 2 Sr at 2.82 Å
O ×1; neighbours 2 Cu at 2.11 Å, 4 Sr at 2.47 Å
Volume 88.6 Å³ per formula unit, formation energy -1.775 eV/atom

---

Mg6QCu (Amm2), Q = V, Cr, Fe and Zn (±0.05 eV per atom)

compound  a (Å)  b (Å)  c (Å)   volume per formula unit (Å³)  Q–Mg distance (Å)  energy of formation (eV per formula unit)
Mg6VCu    4.825  6.130  10.573  156.3                         2.95               1.54
Mg6CrCu   4.848  6.141  10.560  157.2                         2.97               1.28
Mg6FeCu   4.758  6.112  10.382  151.0                         2.90               1.36
Mg6ZnCu   4.791  6.245  10.416  155.8                         2.95               0.27

---

Mg3Cu polymorphs (±3 kJ/mol)

A) Immm, 75.2 Å³ per formula unit, energy above the lowest 0.0 kJ/mol; a = 3.247 Å, b = 4.786 Å, c = 9.680 Å
   Mg (0.500, 0.000, 0.715): 2 Cu at 2.64 Å, 10 Mg at 2.97–3.25 Å
   Mg (0.000, 0.000, 0.000): 4 Cu at 2.89 Å, 10 Mg at 3.17–3.25 Å
   Cu (0.000, 0.000, 0.500): 8 Mg at 2.64–2.89 Å, 2 Cu at 3.25 Å

B) Pmm2, 75.2 Å³ per formula unit, energy above the lowest 23.6 kJ/mol; a = 3.110 Å, b = 4.720 Å, c = 5.125 Å
   Mg (0.500, 0.500, 0.676): 8 Mg at 2.95–3.11 Å, 4 Cu at 2.95–3.04 Å
   Mg (0.500, 0.000, 0.317): 8 Mg at 2.89–3.11 Å, 4 Cu at 2.93 Å
   Mg (0.000, 0.000, 0.841): 2 Cu at 2.89 Å, 10 Mg at 2.89–3.11 Å
   Cu (0.000, 0.500, 0.166): 10 Mg at 2.89–3.04 Å, 2 Cu at 3.11 Å

---

MgCu2O2 polymorphs (±0.8 kcal/mol)

A) C2, 57.4 Å³ per formula unit, energy above the lowest 39.2 kcal/mol
   Mg: 4 O at 2.07–2.14 Å
   Cu: 3 O at 1.86–2.09 Å
   O: 4 Mg at 2.07–2.14 Å, 2 Cu at 2.09 Å
   O: 4 Cu at 1.86–1.99 Å

B) Cm, 61.5 Å³ per formula unit, energy above the lowest 0.0 kcal/mol
   Mg: 4 O at 2.00–2.04 Å
   Cu: 2 O at 1.85–1.88 Å
   Cu: 3 O at 1.86–2.41 Å
   O: 1 Cu at 1.85 Å, 3 Mg at 2.00–2.04 Å
   O: 4 Cu at 1.86–2.41 Å, 1 Mg at 2.00 Å

C) Cmmm, 81.7 Å³ per formula unit, energy above the lowest 1.2 kcal/mol
   Mg: 4 O at 1.98 Å
   Cu: 2 O at 1.83 Å
   O: 2 Cu at 1.83 Å, 2 Mg at 1.98 Å

D) P2/m, 81.6 Å³ per formula unit, energy above the lowest 1.2 kcal/mol
   Mg: 4 O at 1.98 Å
   Cu: 2 O at 1.83 Å
   Cu: 2 O at 1.83 Å
   O: 2 Cu at 1.83 Å, 2 Mg at 1.98 Å